Crystal structure (calculated, from a machine-learned potential, ±0.05 eV per atom)

Sc2CuZn
Space group Fm-3m (No. 225), 16 atoms in the conventional cell
Cell: a = 6.586 Å
Sc ×8 at 0.7500 0.2500 0.7500
Zn ×4 at 0.0000 0.0000 0.0000
Cu ×4 at 0.5000 0.5000 0.5000
Volume 71.4 Å³ per formula unit, formation energy -1.17 eV per formula unit

* * *

Crystal structures (±0.7 kcal/mol per atom)

Cu9Se5
Space group C2 (No. 5), 28 atoms in the conventional cell
Cell: a = 12.734 Å, b = 5.673 Å, c = 9.001 Å, β = 134.82 °
Cu ×4 at 0.6175 0.8066 0.8069; neighbours 4 Se at 2.41–2.52 Å
Cu ×4 at 0.1890 0.8454 0.5725; neighbours 4 Se at 2.41–2.52 Å
Cu ×4 at 0.5984 0.3279 0.8053; neighbours 4 Se at 2.50 Å
Cu ×2 at 0.5000 0.3275 0.0000; neighbours 4 Se at 2.46 Å
Cu ×4 at 0.2082 0.3246 0.6100; neighbours 4 Se at 2.50–2.52 Å
Se ×4 at 0.6892 0.0541 0.0944; neighbours 7 Cu at 2.41–2.52 Å
Se ×2 at 0.0000 0.5753 0.5000; neighbours 8 Cu at 2.51 Å
Se ×4 at 0.5950 0.5987 0.2851; neighbours 7 Cu at 2.41–2.52 Å
Volume 230.6 Å³ per formula unit, formation energy -69 kcal/mol

---

Cu2Se
Space group P2_1 (No. 4), 6 atoms in the conventional cell
Cell: a = 4.191 Å, b = 4.320 Å, c = 5.417 Å, β = 92.78 °
Cu ×2 at 0.1504 0.1565 0.5709; neighbours 3 Se at 2.38–2.50 Å
Cu ×2 at 0.8614 0.4862 0.9215; neighbours 4 Se at 2.43–2.92 Å
Se ×2 at 0.6785 0.9812 0.7560; neighbours 7 Cu at 2.38–2.92 Å
Volume 49.0 Å³ per formula unit, formation energy -15 kcal/mol

---

Cu2Se
Space group P2_1/c (No. 14), 144 atoms in the conventional cell
Cell: a = 15.859 Å, b = 12.250 Å, c = 13.729 Å, β = 115.56 °
Cu ×4 at 0.8376 0.4499 0.6518; neighbours 3 Se at 2.39–2.53 Å
Cu ×4 at 0.1530 0.4104 0.9282; neighbours 3 Se at 2.37–2.45 Å
Cu ×4 at 0.0113 0.3210 0.7535; neighbours 2 Se at 2.31 Å
Cu ×4 at 0.6989 0.5513 0.3239; neighbours 3 Se at 2.40–2.48 Å
Cu ×4 at 0.9852 0.6113 0.7073; neighbours 3 Se at 2.39–2.56 Å
Cu ×4 at 0.0650 0.8624 0.5661; neighbours 3 Se at 2.40–2.44 Å
Cu ×4 at 0.5500 0.6640 0.9941; neighbours 3 Se at 2.35–2.46 Å
Cu ×4 at 0.4910 0.4164 0.7122; neighbours 3 Se at 2.37–2.51 Å
Cu ×4 at 0.1310 0.7633 0.9304; neighbours 3 Se at 2.41–2.49 Å
Cu ×4 at 0.2188 0.2772 0.5740; neighbours 3 Se at 2.39–2.52 Å
Cu ×4 at 0.6349 0.7350 0.2116; neighbours 3 Se at 2.41–2.49 Å
Cu ×4 at 0.7753 0.2428 0.8474; neighbours 3 Se at 2.38–2.41 Å
Cu ×4 at 0.6011 0.3919 0.9232; neighbours 3 Se at 2.34–2.49 Å
Cu ×4 at 0.9061 0.5606 0.8357; neighbours 3 Se at 2.34–2.46 Å
Cu ×4 at 0.0675 0.8578 0.0703; neighbours 3 Se at 2.39–2.42 Å
Cu ×4 at 0.2873 0.6943 0.3608; neighbours 3 Se at 2.36–2.48 Å
Cu ×4 at 0.4715 0.7814 0.2191; neighbours 3 Se at 2.37–2.79 Å
Cu ×4 at 0.2748 0.2632 0.9190; neighbours 3 Se at 2.38–2.48 Å
Cu ×4 at 0.3859 0.9388 0.0746; neighbours 3 Se at 2.39–2.47 Å
Cu ×4 at 0.7091 0.9136 0.3253; neighbours 4 Se at 2.35–2.53 Å
Cu ×4 at 0.1340 0.3946 0.6863; neighbours 3 Se at 2.33–2.47 Å
Cu ×4 at 0.6327 0.3834 0.1899; neighbours 3 Se at 2.37–2.43 Å
Cu ×4 at 0.4182 0.3785 0.4906; neighbours 3 Se at 2.39–2.48 Å
Cu ×4 at 0.7582 0.4024 0.0901; neighbours 4 Se at 2.38–2.70 Å
Se ×4 at 0.0675 0.5809 0.8977; neighbours 6 Cu at 2.34–2.70 Å
Se ×4 at 0.5547 0.2142 0.1324; neighbours 6 Cu at 2.35–2.48 Å
Se ×4 at 0.5582 0.5620 0.1484; neighbours 6 Cu at 2.35–2.48 Å
Se ×4 at 0.7868 0.0758 0.2913; neighbours 6 Cu at 2.38–2.49 Å
Se ×4 at 0.9426 0.7471 0.0740; neighbours 6 Cu at 2.31–2.52 Å
Se ×4 at 0.1982 0.2201 0.7291; neighbours 6 Cu at 2.33–2.52 Å
Se ×4 at 0.6822 0.5712 0.9803; neighbours 6 Cu at 2.35–2.54 Å
Se ×4 at 0.2020 0.5733 0.7228; neighbours 6 Cu at 2.38–2.47 Å
Se ×4 at 0.3021 0.7377 0.5351; neighbours 7 Cu at 2.34–2.79 Å
Se ×4 at 0.2711 0.0782 0.9912; neighbours 6 Cu at 2.39–2.53 Å
Se ×4 at 0.9646 0.0676 0.1033; neighbours 6 Cu at 2.31–2.56 Å
Se ×4 at 0.4488 0.0870 0.8371; neighbours 6 Cu at 2.37–2.53 Å
Volume 50.1 Å³ per formula unit, formation energy -15 kcal/mol